# Relaxed crystal structures (computed, ±1.2 kcal/mol per atom)

NaNdS2O8
Space group P-1 (No. 2), 24 atoms in the conventional cell
Cell: a = 6.323 Å, b = 6.623 Å, c = 6.955 Å, α = 87.20 °, β = 88.34 °, γ = 77.82 °
Na ×2; neighbours 9 O at 2.39–2.98 Å
Nd ×2; neighbours 10 O at 2.46–2.67 Å
S ×2; neighbours 4 O at 1.47–1.49 Å
S ×2; neighbours 4 O at 1.46–1.49 Å
O ×2; neighbours 1 S at 1.47 Å, 2 Na at 2.57–2.60 Å, 1 Nd at 2.62 Å
O ×2; neighbours 1 S at 1.47 Å, 1 Na at 2.44 Å, 1 Nd at 2.48 Å
O ×2; neighbours 1 S at 1.47 Å, 1 Na at 2.39 Å, 1 Nd at 2.52 Å
O ×2; neighbours 1 S at 1.48 Å, 2 Na at 2.56–2.65 Å, 1 Nd at 2.58 Å
O ×2; neighbours 1 S at 1.49 Å, 2 Nd at 2.46–2.67 Å, 1 Na at 2.98 Å
O ×2; neighbours 1 S at 1.46 Å, 1 Na at 2.44 Å, 1 Nd at 2.46 Å
O ×2; neighbours 1 S at 1.49 Å, 2 Nd at 2.48–2.62 Å
O ×2; neighbours 1 S at 1.47 Å, 1 Na at 2.51 Å, 1 Nd at 2.51 Å
Volume 142.2 Å³ per formula unit, formation energy -649 kcal/mol

Pr4Y11S22
Space group C2/m (No. 12), 74 atoms in the conventional cell
Cell: a = 39.002 Å, b = 3.936 Å, c = 11.306 Å, β = 91.91 °
Pr ×4; neighbours 8 S at 2.89–3.03 Å
Pr ×4; neighbours 8 S at 2.88–3.26 Å
Y ×4; neighbours 7 S at 2.69–2.87 Å
Y ×4; neighbours 6 S at 2.64–2.77 Å
Y ×4; neighbours 6 S at 2.65–2.78 Å
Y ×4; neighbours 6 S at 2.65–2.75 Å
Y ×4; neighbours 6 S at 2.66–2.75 Å
Y ×2; neighbours 6 S at 2.73 Å
S ×4; neighbours 2 Y at 2.77 Å, 3 Pr at 2.88–2.94 Å
S ×4; neighbours 3 Y at 2.75–2.87 Å, 2 Pr at 2.95 Å
S ×4; neighbours 4 Y at 2.68–2.75 Å
S ×4; neighbours 3 Y at 2.64–2.66 Å, 1 Pr at 3.26 Å
S ×4; neighbours 3 Y at 2.73–2.78 Å, 2 Pr at 2.98 Å
S ×4; neighbours 3 Y at 2.72–2.75 Å, 2 Pr at 3.03 Å
S ×4; neighbours 3 Y at 2.73 Å, 2 Pr at 3.00 Å
S ×4; neighbours 2 Y at 2.87 Å, 3 Pr at 2.89–2.94 Å
S ×4; neighbours 3 Y at 2.65–2.73 Å, 1 Pr at 2.89 Å
S ×4; neighbours 4 Y at 2.70–2.74 Å
S ×4; neighbours 4 Y at 2.65–2.84 Å
Volume 867.5 Å³ per formula unit, formation energy -2088 kcal/mol

Cs3HgCl5
Space group Pnma (No. 62), 36 atoms in the conventional cell
Cell: a = 8.730 Å, b = 10.698 Å, c = 13.305 Å
Cs ×8; neighbours 9 Cl at 3.40–3.93 Å
Cs ×4; neighbours 8 Cl at 3.31–3.58 Å
Hg ×4; neighbours 4 Cl at 2.44–2.55 Å
Cl ×4; neighbours 6 Cs at 3.35–3.55 Å
Cl ×8; neighbours 1 Hg at 2.44 Å, 5 Cs at 3.31–3.79 Å
Cl ×4; neighbours 1 Hg at 2.47 Å, 5 Cs at 3.43–3.93 Å
Cl ×4; neighbours 1 Hg at 2.55 Å, 5 Cs at 3.39–3.59 Å
Volume 310.7 Å³ per formula unit, formation energy -381 kcal/mol

LiWSbO6
Space group P4_1 (No. 76), 36 atoms in the conventional cell
Cell: a = 7.209 Å, c = 10.254 Å
Li ×4; neighbours 3 O at 1.93–2.45 Å
Sb ×4; neighbours 6 O at 1.92–2.04 Å
W ×4; neighbours 6 O at 1.79–2.10 Å
O ×4; neighbours 2 Sb at 1.94 Å
O ×4; neighbours 2 W at 1.79–2.10 Å
O ×4; neighbours 1 W at 1.84 Å, 1 Sb at 2.04 Å, 1 Li at 2.45 Å
O ×4; neighbours 1 Sb at 1.92 Å, 1 Li at 1.94 Å, 1 W at 2.00 Å
O ×4; neighbours 1 W at 1.83 Å, 1 Sb at 1.98 Å
O ×4; neighbours 1 Li at 1.93 Å, 1 W at 1.94 Å, 1 Sb at 1.95 Å
Volume 133.2 Å³ per formula unit, formation energy -407 kcal/mol

CaGd2O4
Space group Cmcm (No. 63), 28 atoms in the conventional cell
Cell: a = 3.336 Å, b = 11.139 Å, c = 10.949 Å
Ca ×4; neighbours 8 O at 2.30–3.01 Å
Gd ×8; neighbours 6 O at 2.23–2.37 Å
O ×4; neighbours 4 Gd at 2.37 Å, 2 Ca at 3.01 Å
O ×8; neighbours 3 Gd at 2.30–2.36 Å, 2 Ca at 2.59 Å
O ×4; neighbours 2 Gd at 2.23 Å, 2 Ca at 2.30 Å
Volume 101.7 Å³ per formula unit, formation energy -576 kcal/mol

InGaSb2
Space group R3m (No. 160), 12 atoms in the conventional cell
Cell: a = 4.442 Å, c = 21.798 Å
In ×3; neighbours 4 Sb at 2.76–2.79 Å
Ga ×3; neighbours 4 Sb at 2.64–2.69 Å
Sb ×3; neighbours 1 Ga at 2.64 Å, 3 In at 2.76 Å
Sb ×3; neighbours 3 Ga at 2.69 Å, 1 In at 2.79 Å
Volume 124.2 Å³ per formula unit, formation energy -17 kcal/mol

---

# Relaxed crystal structures (±0.07 eV/atom)

### NaBaPO4
Space group P3m1 (No. 156), 14 atoms in the conventional cell
Cell: a = 5.566 Å, c = 7.238 Å
Ba ×1 at 0.6667 0.3333 0.5118
Ba ×1 at 0.3333 0.6667 0.1516
Na ×1 at 0.6667 0.3333 0.9945
Na ×1 at 0.0000 0.0000 0.8042
P ×1 at 0.0000 0.0000 0.2867
P ×1 at 0.3333 0.6667 0.7200
O ×3 at 0.8501 0.1499 0.2101
O ×3 at 0.4822 0.5178 0.7985
O ×1 at 0.0000 0.0000 0.4966
O ×1 at 0.3333 0.6667 0.5090
Volume 97.1 Å³ per formula unit, formation energy -2.981 eV/atom

### ZnP4O11
Space group P2_1/c (No. 14), 64 atoms in the conventional cell
Cell: a = 5.287 Å, b = 22.204 Å, c = 7.393 Å, β = 109.93 °
Zn ×4 at 0.0054 0.8863 0.3716
P ×4 at 0.3226 0.1783 0.0520
P ×4 at 0.6971 0.0722 0.1868
P ×4 at 0.3906 0.1956 0.4658
P ×4 at 0.4008 0.9653 0.2081
O ×4 at 0.6422 0.3383 0.0179
O ×4 at 0.2186 0.5439 0.8166
O ×4 at 0.6598 0.5655 0.7481
O ×4 at 0.1799 0.3158 0.0493
O ×4 at 0.2519 0.3059 0.7338
O ×4 at 0.2274 0.9549 0.9821
O ×4 at 0.4481 0.4626 0.7022
O ×4 at 0.4637 0.2664 0.4974
O ×4 at 0.9339 0.4242 0.8592
O ×4 at 0.5755 0.3640 0.6160
O ×4 at 0.0853 0.3452 0.4025
Volume 203.9 Å³ per formula unit, formation energy -2.326 eV/atom

### ErMn6Ge6
Space group P6/mmm (No. 191), 13 atoms in the conventional cell
Cell: a = 5.169 Å, c = 8.119 Å
Er ×1 at 0.0000 0.0000 0.0000
Mn ×6 at 0.5000 0.0000 0.2508
Ge ×2 at 0.0000 0.0000 0.6554
Ge ×2 at 0.3333 0.6667 0.0000
Ge ×2 at 0.3333 0.6667 0.5000
Volume 187.9 Å³ per formula unit, formation energy -0.344 eV/atom

### Li2CuSiO4
Space group Pna2_1 (No. 33), 32 atoms in the conventional cell
Cell: a = 10.605 Å, b = 4.888 Å, c = 6.242 Å
Li ×4 at 0.5909 0.7073 0.8701
Li ×4 at 0.6670 0.2039 0.1184
Cu ×4 at 0.5808 0.7137 0.3760
Si ×4 at 0.6694 0.1976 0.6143
O ×4 at 0.5954 0.3054 0.8278
O ×4 at 0.5937 0.3004 0.4021
O ×4 at 0.6683 0.8614 0.6141
O ×4 at 0.6858 0.8092 0.1189
Volume 80.9 Å³ per formula unit, formation energy -2.304 eV/atom

### U3Co2Ge7
Space group Cmmm (No. 65), 24 atoms in the conventional cell
Cell: a = 4.122 Å, b = 24.914 Å, c = 4.140 Å
U ×4 at 0.5000 0.8152 0.0000
U ×2 at 0.0000 0.0000 0.5000
Co ×4 at 0.5000 0.6283 0.5000
Ge ×4 at 0.5000 0.7206 0.5000
Ge ×2 at 0.0000 0.5000 0.0000
Ge ×4 at 0.0000 0.9121 0.0000
Ge ×4 at 0.0000 0.5874 0.5000
Volume 212.6 Å³ per formula unit, formation energy -0.499 eV/atom

### RbVP2O8
Space group P2_1/c (No. 14), 48 atoms in the conventional cell
Cell: a = 5.057 Å, b = 8.512 Å, c = 13.992 Å, β = 92.28 °
Rb ×4 at 0.2702 0.5230 0.1042
V ×4 at 0.7327 0.5291 0.3447
P ×4 at 0.7411 0.8210 0.0652
P ×4 at 0.2244 0.7560 0.3275
O ×4 at 0.7390 0.4066 0.2326
O ×4 at 0.0412 0.4210 0.3877
O ×4 at 0.7221 0.6227 0.4552
O ×4 at 0.5216 0.3653 0.3916
O ×4 at 0.4442 0.6365 0.2952
O ×4 at 0.9576 0.6827 0.2914
O ×4 at 0.7831 0.6501 0.0653
O ×4 at 0.2457 0.7897 0.4308
Volume 150.4 Å³ per formula unit, formation energy -2.388 eV/atom